A3X4Ge13, space group Pm-3n: formation energy in eV per formula unit (calculated, from a machine-learned potential, ±0.05 eV per atom)

A \ X,Co,Rh,Ir
Sm,-8.72,,-11.20
Ho,-8.73,-11.68,-11.01
Er,,-11.53,-10.86
Lu,-7.94,,-10.04